## Crystal structures of K3PuH6O8 (calculated, ±12 kJ/mol)

A) P2_1/c, 215.3 Å³ per formula unit, energy above the lowest 32.0 kJ/mol; a = 7.451 Å, b = 8.261 Å, c = 7.847 Å, β = 116.9 °
   K: 8 to 10 O at 2.68–3.54 Å
   Pu: 6 O at 1.85–2.26 Å
   H: 1 O at 0.97 Å
   O: 0 to 2 H at 0.97 Å, 3 to 5 K at 2.68–3.54 Å, 0 to 1 Pu at 1.85–2.26 Å
B) P2_1/c, 214.6 Å³ per formula unit, energy above the lowest 0.0 kJ/mol; a = 7.750 Å, b = 8.317 Å, c = 7.652 Å, β = 119.5 °
   K: 8 to 9 O at 2.69–3.19 Å
   Pu: 6 O at 1.87–2.35 Å
   H: 1 O at 0.97–0.99 Å
   O: 0 to 2 H at 0.97–0.99 Å, 0 to 1 Pu at 1.87–2.35 Å, 2 to 5 K at 2.69–3.19 Å